Polymorphs of Ca2AlFeO5 (computed, ±6 kJ/mol)

A) Pnma, 103.7 Å³ per formula unit, energy above the lowest 14.1 kJ/mol; a = 5.209 Å, b = 14.958 Å, c = 5.327 Å
   Ca (0.007, 0.895, 0.482): 9 O at 2.31–3.05 Å
   Al (0.500, 0.000, 0.500): 6 O at 1.87–2.04 Å
   Fe (0.556, 0.750, 0.563): 4 O at 1.85–1.91 Å
   O (0.920, 0.750, 0.605): 2 Fe at 1.90 Å, 2 Ca at 2.31 Å
   O (0.249, 0.009, 0.251): 2 Al at 1.87 Å, 4 Ca at 2.40–2.49 Å
   O (0.489, 0.865, 0.452): 1 Fe at 1.85 Å, 1 Al at 2.04 Å, 4 Ca at 2.36–3.05 Å

B) Ima2, 106.9 Å³ per formula unit, energy above the lowest 0.0 kJ/mol; a = 14.343 Å, b = 5.595 Å, c = 5.326 Å
   Ca (0.610, 0.970, 0.494): 8 O at 2.30–2.91 Å
   Al (0.750, 0.425, 0.462): 4 O at 1.74–1.80 Å
   Fe (0.500, 0.000, 0.005): 6 O at 1.93–2.14 Å
   O (0.750, 0.352, 0.132): 2 Al at 1.79 Å, 2 Ca at 2.36 Å
   O (0.646, 0.929, 0.030): 1 Al at 1.74 Å, 1 Fe at 2.14 Å, 3 Ca at 2.30–2.91 Å
   O (0.986, 0.247, 0.754): 2 Fe at 1.93–1.95 Å, 4 Ca at 2.45–2.56 Å


Polymorphs of Ca2AlTiSi2O9F (±2 kcal/mol)

a) P1, 176.4 Å³ per formula unit, energy above the lowest 1.4 kcal/mol
   Ca: 0 to 1 F at 2.28 Å, 6 to 8 O at 2.25–3.10 Å
   Ti: 6 O at 1.76–2.01 Å
   Al: 2 F at 1.83 Å, 4 O at 1.87–1.91 Å
   Si: 4 O at 1.62–1.64 Å
   O: 0 to 1 Si at 1.62–1.64 Å, 0 to 1 Al at 1.87–1.91 Å, 1 to 2 Ca at 2.25–3.10 Å, 0 to 2 Ti at 1.76–2.01 Å
   F: 2 Al at 1.83 Å, 1 Ca at 2.28 Å
b) P1, 177.2 Å³ per formula unit, energy above the lowest 0.0 kcal/mol
   Ca: 0 to 1 F at 2.26 Å, 6 to 8 O at 2.27–3.14 Å
   Ti: 5 O at 1.71–2.00 Å, 1 F at 2.07 Å
   Al: 1 F at 1.81 Å, 5 O at 1.81–1.94 Å
   Si: 4 O at 1.62–1.65 Å
   O: 0 to 1 Si at 1.62–1.65 Å, 0 to 1 Al at 1.81–1.94 Å, 1 to 2 Ca at 2.27–3.14 Å, 0 to 1 Ti at 1.71–2.00 Å
   F: 1 Al at 1.81 Å, 1 Ti at 2.07 Å, 1 Ca at 2.26 Å